Relaxed crystal structures (computed, machine-learned potential, ±5 kJ/mol per atom)

### K4W2H6S2O9
Space group C2/c (No. 15), 92 atoms in the conventional cell
Cell: a = 9.847 Å, b = 8.323 Å, c = 18.340 Å, β = 99.45 °
K ×8; neighbours 5 O at 2.74–2.85 Å, 3 S at 3.33–3.88 Å
K ×8; neighbours 5 O at 2.69–2.92 Å, 2 S at 3.24–3.43 Å
H ×8; neighbours 1 O at 0.98 Å
H ×8; neighbours 1 O at 0.97 Å
H ×8; neighbours 1 O at 0.97 Å
W ×8; neighbours 3 O at 1.76 Å, 1 S at 2.24 Å
S ×8; neighbours 1 W at 2.24 Å, 5 K at 3.24–3.88 Å
O ×8; neighbours 1 W at 1.76 Å, 3 K at 2.74–2.87 Å
O ×8; neighbours 1 W at 1.77 Å, 2 K at 2.72–2.92 Å
O ×8; neighbours 1 W at 1.77 Å, 2 K at 2.70–2.76 Å
O ×8; neighbours 2 H at 0.97 Å, 2 K at 2.69–2.85 Å
O ×4; neighbours 2 H at 0.97 Å, 2 K at 2.74 Å
Volume 370.7 Å³ per formula unit, formation energy −3701 kJ/mol

### K2ZnH12S2O14
Space group P2_1/c (No. 14), 62 atoms in the conventional cell
Cell: a = 6.750 Å, b = 13.092 Å, c = 8.628 Å, β = 103.66 °
K ×4; neighbours 8 O at 2.71–3.33 Å
Zn ×2; neighbours 4 O at 1.85–2.34 Å
H ×4; neighbours 1 O at 1.03 Å
H ×4; neighbours 1 O at 0.97 Å
H ×4; neighbours 1 O at 0.98 Å
H ×4; neighbours 1 O at 0.97 Å
H ×4; neighbours 1 O at 0.98 Å
H ×4; neighbours 1 O at 0.97 Å
S ×4; neighbours 2 O at 1.51–1.53 Å
O ×4; neighbours 2 H at 0.97 Å, 1 Zn at 2.34 Å, 1 K at 2.77 Å
O ×4; neighbours 2 H at 0.97 Å, 2 K at 2.72–2.87 Å
O ×4; neighbours 1 O at 1.32 Å, 1 K at 3.33 Å
O ×4; neighbours 1 H at 1.03 Å, 1 O at 1.32 Å, 1 K at 2.80 Å
O ×4; neighbours 1 S at 1.53 Å
O ×4; neighbours 1 H at 0.97 Å, 1 Zn at 1.85 Å, 1 K at 2.71 Å
O ×4; neighbours 1 S at 1.51 Å, 2 K at 2.73–2.87 Å
Volume 370.5 Å³ per formula unit, formation energy −3104 kJ/mol

---

Relaxed crystal structure (±0.05 eV/atom)

KHSeO3
Space group P-1 (No. 2), 12 atoms in the conventional cell
Cell: a = 4.945 Å, b = 5.669 Å, c = 6.636 Å, α = 109.46 °, β = 107.03 °, γ = 91.39 °
K ×2 at 0.3595 0.6393 0.2249; neighbours 9 O at 2.76–3.31 Å
H ×2 at 0.2621 0.0995 0.0471; neighbours 1 O at 0.99 Å
Se ×2 at 0.9421 0.1761 0.3262; neighbours 3 O at 1.65–1.78 Å
O ×2 at 0.2388 0.1107 0.8967; neighbours 1 H at 0.99 Å, 1 Se at 1.78 Å, 3 K at 2.86–3.31 Å
O ×2 at 0.8440 0.3974 0.2194; neighbours 1 Se at 1.65 Å, 3 K at 2.76–2.85 Å
O ×2 at 0.2778 0.1530 0.3224; neighbours 1 Se at 1.68 Å, 3 K at 2.83–3.08 Å
Volume 83.1 Å³ per formula unit, formation energy -1.374 eV/atom